Relaxed crystal structures (computed, ±5 kJ/mol per atom)

Ge2As2O7
Space group P-1 (No. 2), 44 atoms in the conventional cell
Cell: a = 7.529 Å, b = 8.928 Å, c = 12.963 Å, α = 102.06 °, β = 100.28 °, γ = 112.63 °
Ge ×2; neighbours 3 O at 1.92–2.05 Å
Ge ×2; neighbours 4 O at 1.72–1.80 Å
Ge ×2; neighbours 4 O at 1.75–1.78 Å
Ge ×2; neighbours 3 O at 1.81–2.02 Å
As ×2; neighbours 3 O at 1.75–1.81 Å
As ×2; neighbours 3 O at 1.77–1.81 Å
As ×2; neighbours 3 O at 1.75–1.84 Å
As ×2; neighbours 3 O at 1.76–1.79 Å
O ×2; neighbours 2 As at 1.75–1.82 Å
O ×2; neighbours 1 Ge at 1.75 Å, 1 As at 1.81 Å
O ×2; neighbours 1 As at 1.79 Å, 2 Ge at 1.99 Å
O ×2; neighbours 1 Ge at 1.73 Å, 1 As at 1.79 Å
O ×2; neighbours 1 O at 1.48 Å, 1 Ge at 1.92 Å
O ×2; neighbours 2 As at 1.76 Å
O ×2; neighbours 1 O at 1.48 Å, 1 Ge at 1.80 Å
O ×2; neighbours 1 Ge at 1.72 Å, 1 As at 1.84 Å
O ×2; neighbours 2 As at 1.79 Å
O ×2; neighbours 1 Ge at 1.75 Å, 1 As at 1.80 Å
O ×2; neighbours 1 As at 1.75 Å, 1 Ge at 1.81 Å
O ×2; neighbours 1 O at 1.48 Å, 1 Ge at 1.78 Å
O ×2; neighbours 1 O at 1.48 Å, 1 Ge at 1.80 Å
O ×2; neighbours 3 Ge at 1.75–2.05 Å
Volume 188.4 Å³ per formula unit, formation energy −1291 kJ/mol

Rb2AgCoF6
Space group Fm-3m (No. 225), 40 atoms in the conventional cell
Cell: a = 8.436 Å
Rb ×8; neighbours 12 F at 2.99 Å
Co ×4; neighbours 6 F at 1.84 Å
Ag ×4; neighbours 6 F at 2.37 Å
F ×24; neighbours 1 Co at 1.84 Å, 1 Ag at 2.37 Å, 4 Rb at 2.99 Å
Volume 150.1 Å³ per formula unit, formation energy −2261 kJ/mol
Same arrangement of atoms: Ba2YOsO6, Ca2LuVO6, Sr2LaSbO6, Ba2SmTaO6

Cr2VO6
Space group P2_1/c (No. 14), 36 atoms in the conventional cell
Cell: a = 5.359 Å, b = 5.039 Å, c = 14.374 Å, β = 108.46 °
V ×4; neighbours 6 O at 1.70–2.25 Å, 1 Cr at 2.74 Å
Cr ×4; neighbours 6 O at 1.93–2.01 Å, 1 V at 2.74 Å
Cr ×4; neighbours 6 O at 1.78–2.14 Å
O ×4; neighbours 1 Cr at 1.89 Å, 2 V at 1.90–2.00 Å
O ×4; neighbours 1 V at 1.70 Å, 2 Cr at 2.01–2.14 Å
O ×4; neighbours 1 V at 1.83 Å, 2 Cr at 1.91–1.95 Å
O ×4; neighbours 2 V at 1.73–2.25 Å, 1 Cr at 1.99 Å
O ×4; neighbours 3 Cr at 1.83–1.93 Å
O ×4; neighbours 3 Cr at 1.78–1.97 Å
Volume 92.1 Å³ per formula unit, formation energy −1895 kJ/mol

Zr2Cr4Si5
Space group Ibam (No. 72), 44 atoms in the conventional cell
Cell: a = 7.593 Å, b = 16.056 Å, c = 4.966 Å
Zr ×8; neighbours 7 Si at 2.63–2.80 Å, 8 Cr at 2.97–3.40 Å, 2 Zr at 3.10 Å
Cr ×8; neighbours 6 Si at 2.45–2.56 Å, 4 Cr at 2.48–3.07 Å, 4 Zr at 3.10–3.23 Å
Cr ×8; neighbours 7 Si at 2.40–2.81 Å, 4 Zr at 2.97–3.40 Å, 4 Cr at 3.07–3.17 Å
Si ×4; neighbours 2 Si at 2.48 Å, 4 Cr at 2.49 Å, 4 Zr at 2.75 Å
Si ×8; neighbours 5 Cr at 2.43–2.56 Å, 4 Zr at 2.71–2.80 Å
Si ×8; neighbours 1 Si at 2.34 Å, 6 Cr at 2.40–2.81 Å, 1 Zr at 2.63 Å
Volume 151.4 Å³ per formula unit, formation energy −584 kJ/mol

HoF3
Space group Pnma (No. 62), 16 atoms in the conventional cell
Cell: a = 6.365 Å, b = 6.843 Å, c = 4.351 Å
Ho ×4; neighbours 9 F at 2.28–2.48 Å
F ×8; neighbours 3 Ho at 2.28 Å
F ×4; neighbours 3 Ho at 2.29–2.48 Å
Volume 47.4 Å³ per formula unit, formation energy −1703 kJ/mol

MoWTe2S2
Space group P3m1 (No. 156), 12 atoms in the conventional cell
Cell: a = 3.325 Å, c = 35.475 Å
Te ×1; neighbours 3 W at 2.69 Å
Te ×1; neighbours 3 W at 2.69 Å
Te ×1; neighbours 3 W at 2.69 Å
Te ×1; neighbours 3 W at 2.69 Å
Mo ×1; neighbours 6 S at 2.44 Å
Mo ×1; neighbours 6 S at 2.44 Å
W ×1; neighbours 6 Te at 2.69 Å, 6 W at 3.33 Å
W ×1; neighbours 6 Te at 2.69 Å, 6 W at 3.33 Å
S ×1; neighbours 3 Mo at 2.44 Å
S ×1; neighbours 3 Mo at 2.44 Å
S ×1; neighbours 3 Mo at 2.44 Å
S ×1; neighbours 3 Mo at 2.44 Å
Volume 169.9 Å³ per formula unit, formation energy −256 kJ/mol
Same arrangement of atoms: MoWTe2Se2